## Crystal structures of Fe3P2O10 (calculated, machine-learned potential, ±7 meV/atom)

a) P-1, 165.8 Å³ per formula unit, energy above the lowest 39 meV/atom
   Fe: 6 O at 1.79–2.05 Å, 0 to 2 Fe at 2.65 Å
   P: 4 O at 1.50–1.58 Å
   O: 0 to 1 P at 1.50–1.58 Å, 1 to 3 Fe at 1.79–2.05 Å

b) P2_1/c, 168.7 Å³ per formula unit, energy above the lowest 0 meV/atom
   Fe: 6 O at 1.80–2.14 Å
   P: 4 O at 1.51–1.55 Å
   O: 0 to 1 P at 1.51–1.55 Å, 1 to 3 Fe at 1.80–2.14 Å